## Crystal structures (computed, ±3 kJ/mol per atom)

K2Zn3O4
Space group C2/c (No. 15), 36 atoms in the conventional cell
Cell: a = 14.732 Å, b = 6.343 Å, c = 5.700 Å, β = 102.86 °
K ×8 at 0.1180 0.1197 0.4873; neighbours 6 O at 2.68–2.97 Å
Zn ×4 at 0.0000 0.4816 0.7500; neighbours 4 O at 1.99–2.03 Å
Zn ×8 at 0.3084 0.1186 0.9135; neighbours 4 O at 1.93–2.00 Å
O ×8 at 0.0583 0.3206 0.0443; neighbours 3 Zn at 1.96–2.03 Å, 3 K at 2.79–2.97 Å
O ×8 at 0.2646 0.8754 0.7174; neighbours 3 Zn at 1.93–2.00 Å, 3 K at 2.68–2.92 Å
Volume 129.8 Å³ per formula unit, formation energy -1489 kJ/mol

K4ZrO4
Space group P-1 (No. 2), 18 atoms in the conventional cell
Cell: a = 6.515 Å, b = 6.527 Å, c = 9.772 Å, α = 80.40 °, β = 71.87 °, γ = 67.31 °
K ×2 at 0.9570 0.2265 0.6124; neighbours 5 O at 2.71–2.90 Å
K ×2 at 0.4023 0.2681 0.8263; neighbours 5 O at 2.67–3.38 Å
K ×2 at 0.2413 0.7609 0.9791; neighbours 4 O at 2.62–2.69 Å
K ×2 at 0.4839 0.7288 0.5601; neighbours 5 O at 2.67–2.86 Å
Zr ×2 at 0.8449 0.7206 0.7557; neighbours 4 O at 1.97 Å
O ×2 at 0.7069 0.9654 0.6259; neighbours 1 Zr at 1.97 Å, 5 K at 2.67–2.75 Å
O ×2 at 0.8436 0.4607 0.3576; neighbours 1 Zr at 1.98 Å, 5 K at 2.71–2.90 Å
O ×2 at 0.6530 0.5329 0.8059; neighbours 1 Zr at 1.98 Å, 5 K at 2.67–2.86 Å
O ×2 at 0.8463 0.8514 0.9227; neighbours 1 Zr at 1.97 Å, 4 K at 2.62–3.38 Å
Volume 181.9 Å³ per formula unit, formation energy -1987 kJ/mol

K2ZrO3
Space group Pnma (No. 62), 24 atoms in the conventional cell
Cell: a = 5.864 Å, b = 10.404 Å, c = 6.908 Å
K ×8 at 0.7336 0.5853 0.1130; neighbours 6 O at 2.64–2.97 Å
Zr ×4 at 0.7773 0.7500 0.6585; neighbours 5 O at 1.90–2.10 Å
O ×8 at 0.4854 0.1211 0.2715; neighbours 2 Zr at 2.08 Å, 4 K at 2.73–2.97 Å
O ×4 at 0.6568 0.2500 0.8893; neighbours 1 Zr at 1.90 Å, 4 K at 2.64–2.86 Å
Volume 105.4 Å³ per formula unit, formation energy -1579 kJ/mol